## Crystal structures (computed, ±1.2 kcal/mol per atom)

AlPO4
Space group P1 (No. 1), 72 atoms in the conventional cell
Cell: a = 8.361 Å, b = 13.665 Å, c = 13.775 Å, α = 60.54 °, β = 89.90 °, γ = 89.79 °
Al: neighbours 4 O at 1.72–1.74 Å
P: neighbours 4 O at 1.52 Å
O: neighbours 1 P at 1.52 Å, 1 Al at 1.72–1.74 Å
Volume 114.2 Å³ per formula unit, formation energy -414 kcal/mol

YAgAu2
Space group Fm-3m (No. 225), 16 atoms in the conventional cell
Cell: a = 6.783 Å
Y ×4 at 0.5000 0.5000 0.5000; neighbours 8 Au at 2.94 Å, 6 Ag at 3.39 Å
Ag ×4 at 0.5000 0.0000 0.5000; neighbours 8 Au at 2.94 Å, 6 Y at 3.39 Å
Au ×8 at 0.7500 0.7500 0.2500; neighbours 4 Ag at 2.94 Å, 4 Y at 2.94 Å, 6 Au at 3.39 Å
Volume 78.0 Å³ per formula unit, formation energy -52 kcal/mol

RbK2CrF6
Space group Fm-3m (No. 225), 40 atoms in the conventional cell
Cell: a = 8.913 Å
K ×8 at 0.2500 0.7500 0.7500; neighbours 12 F at 3.17 Å
Rb ×4 at 0.0000 0.0000 0.5000; neighbours 6 F at 2.56 Å
Cr ×4 at 0.5000 0.0000 0.5000; neighbours 6 F at 1.90 Å
F ×24 at 0.0000 0.0000 0.2128; neighbours 1 Cr at 1.90 Å, 1 Rb at 2.56 Å, 4 K at 3.17 Å
Volume 177.0 Å³ per formula unit, formation energy -696 kcal/mol